# K2NaNdT6, T = F, Cl, Br and I, space group Fm-3m (No. 225) (calculated, ±3 kJ/mol per atom)

| compound | a (Å) | volume per formula unit (Å³) | T–Na distance (Å) | formation energy from the elements (kJ/mol) |
| --- | --- | --- | --- | --- |
| K2NaNdF6 | 8.883 | 175.2 | 2.21 | −3336 |
| K2NaNdCl6 | 10.665 | 303.2 | 2.66 | −2265 |
| K2NaNdBr6 | 11.254 | 356.3 | 2.80 | −1906 |
| K2NaNdI6 | 12.149 | 448.3 | 3.03 | −1491 |


# K2TlXF6, X = Sc, V, Fe and Ni, space group Fm-3m (No. 225) (±0.03 eV per atom)

| compound | a (Å) | volume per formula unit (Å³) | formation energy from the elements (eV per formula unit) |
| --- | --- | --- | --- |
| K2TlScF6 | 9.161 | 192.2 | -32.11 |
| K2TlVF6 | 8.988 | 181.5 | -28.07 |
| K2TlFeF6 | 8.962 | 180.0 | -25.77 |
| K2TlNiF6 | 8.558 | 156.7 | -23.63 |


# K2TlZF6, Z = Y, Rh, Pd and Ag, space group Fm-3m (No. 225) (±3 kJ/mol per atom)

compound,a (Å),volume per formula unit (Å³),Z–F distance (Å),formation energy from the elements (kJ/mol)
K2TlYF6,9.478,212.9,2.15,-3078
K2TlRhF6,8.988,181.5,1.96,-2150
K2TlPdF6,8.814,171.2,2.13,-1985
K2TlAgF6,8.944,178.9,2.35,-2103


# K2ScInR6, R = F, Cl and I, space group Fm-3m (No. 225) (±0.03 eV/atom)

| compound | a (Å) | volume per formula unit (Å³) | R–Sc distance (Å) | formation energy (eV/atom) |
| --- | --- | --- | --- | --- |
| K2ScInF6 | 9.081 | 187.2 | 2.00 | -3.197 |
| K2ScInCl6 | 10.839 | 318.4 | 2.47 | -2.018 |
| K2ScInI6 | 12.142 | 447.6 | 2.85 | -1.245 |


# K2SmX5, X = F, Cl and Br, space group Pnma (No. 62) (±0.7 kcal/mol per atom)

| compound | a (Å) | b (Å) | c (Å) | volume per formula unit (Å³) | X–Sm distance (Å) | energy of formation (kcal/mol) |
| --- | --- | --- | --- | --- | --- | --- |
| K2SmF5 | 10.711 | 7.412 | 6.562 | 130.2 | 2.24 | -683 |
| K2SmCl5 | 12.527 | 8.604 | 7.854 | 211.6 | 2.71 | -464 |
| K2SmBr5 | 13.127 | 9.028 | 8.287 | 245.5 | 2.88 | -392 |


# K2TlSbJ6, J = F, Cl and Br, space group Fm-3m (No. 225) (±0.03 eV/atom)

compound: K2TlSbF6, K2TlSbCl6, K2TlSbBr6
a (Å): 9.498, 11.104, 11.574
volume per formula unit (Å³): 214.2, 342.3, 387.7
J–Sb distance (Å): 2.16, 2.61, 2.76
formation energy from the elements (eV/atom): -2.355, -1.407, -1.126